## Relaxed crystal structures (calculated, machine-learned potential, ±5 kJ/mol per atom)

### LiSr3RuO6
Space group R-3c (No. 167), 66 atoms in the conventional cell
Cell: a = 9.590 Å, c = 11.042 Å
Sr ×18 at 0.0260 0.6927 0.5833; neighbours 8 O at 2.48–2.75 Å
Li ×6 at 0.0000 0.0000 0.2500; neighbours 6 O at 2.25 Å
Ru ×6 at 0.0000 0.0000 0.0000; neighbours 6 O at 1.96 Å
O ×36 at 0.8474 0.8257 0.6049; neighbours 1 Ru at 1.96 Å, 1 Li at 2.25 Å, 4 Sr at 2.48–2.75 Å
Volume 146.6 Å³ per formula unit, formation energy −2606 kJ/mol

### Ba8Co7O19
Space group P1 (No. 1), 68 atoms in the conventional cell
Cell: a = 10.709 Å, b = 11.124 Å, c = 11.706 Å, α = 106.04 °, β = 105.69 °, γ = 113.65 °
Ba: neighbours 7 to 11 O at 2.49–3.59 Å
Co: neighbours 3 to 5 O at 1.72–2.41 Å, 0 to 1 Co at 2.48–2.59 Å
O: neighbours 1 to 2 Co at 1.72–2.41 Å, 2 to 4 Ba at 2.49–3.59 Å
Volume 553.2 Å³ per formula unit, formation energy −6517 kJ/mol

### Na2ZrW3O12
Space group I4_1 (No. 80), 72 atoms in the conventional cell
Cell: a = 5.004 Å, c = 37.027 Å
Na ×4 at 0.5000 0.0000 0.7623; neighbours 6 O at 2.25–2.59 Å
Na ×4 at 0.0000 0.5000 0.0744; neighbours 6 O at 2.29–2.37 Å
Zr ×4 at 0.5000 0.0000 0.9271; neighbours 6 O at 2.05–2.14 Å
W ×4 at 0.5000 0.5000 0.8443; neighbours 6 O at 1.73–2.42 Å
W ×4 at 0.5000 0.5000 0.1520; neighbours 6 O at 1.82–2.01 Å
W ×4 at 0.5000 0.0000 0.2462; neighbours 4 O at 1.73–1.82 Å
O ×8 at 0.7001 0.7386 0.8941; neighbours 2 W at 1.94–2.42 Å, 1 Zr at 2.05 Å
O ×8 at 0.2272 0.1510 0.2206; neighbours 1 W at 1.82 Å, 1 Zr at 2.11 Å, 1 Na at 2.59 Å
O ×8 at 0.1947 0.6832 0.8614; neighbours 2 W at 1.89–2.01 Å, 1 Na at 2.31 Å
O ×8 at 0.2632 0.1323 0.0652; neighbours 1 W at 1.73 Å, 2 Na at 2.29–2.45 Å
O ×8 at 0.2518 0.6352 0.0233; neighbours 1 W at 1.73 Å, 2 Na at 2.25–2.37 Å
O ×8 at 0.1703 0.7291 0.9324; neighbours 1 W at 1.82 Å, 1 Zr at 2.14 Å
Volume 231.8 Å³ per formula unit, formation energy −4334 kJ/mol

### Hf2FeZn
Space group P4/mmm (No. 123), 4 atoms in the conventional cell
Cell: a = 3.200 Å, c = 6.530 Å
Hf ×2 at 0.0000 0.0000 0.2363; neighbours 4 Fe at 2.74 Å, 4 Zn at 2.84 Å, 6 Hf at 3.09–3.44 Å
Zn ×1 at 0.5000 0.5000 0.5000; neighbours 8 Hf at 2.84 Å, 2 Fe at 3.26 Å
Fe ×1 at 0.5000 0.5000 0.0000; neighbours 8 Hf at 2.74 Å, 4 Fe at 3.20 Å, 2 Zn at 3.26 Å
Volume 66.9 Å³ per formula unit, formation energy −92 kJ/mol

## Relaxed crystal structures (±1.5 kcal/mol per atom)

Na3GaTiSi2SO12
Space group Cc (No. 9), 80 atoms in the conventional cell
Cell: a = 15.145 Å, b = 8.756 Å, c = 8.770 Å, β = 125.16 °
Na ×4 at 0.1903 0.9360 0.6160; neighbours 7 O at 2.25–2.78 Å
Na ×4 at 0.3211 0.4328 0.8880; neighbours 8 O at 2.31–2.91 Å
Na ×4 at 0.2625 0.2425 0.5164; neighbours 6 O at 2.27–2.57 Å
Ti ×4 at 0.1003 0.2361 0.6382; neighbours 6 O at 1.80–2.18 Å
Ga ×4 at 0.3955 0.2431 0.3519; neighbours 6 O at 1.87–2.27 Å
Si ×4 at 0.3527 0.0996 0.9673; neighbours 4 O at 1.60–1.66 Å
Si ×4 at 0.9944 0.0431 0.2440; neighbours 4 O at 1.60–1.65 Å
S ×4 at 0.1446 0.5956 0.5334; neighbours 4 O at 1.45–1.48 Å
O ×4 at 0.3357 0.1397 0.1264; neighbours 1 Si at 1.60 Å, 1 Ga at 1.87 Å, 1 Na at 2.25 Å
O ×4 at 0.4189 0.4344 0.2706; neighbours 1 Si at 1.60 Å, 1 Ga at 1.93 Å, 2 Na at 2.52–2.78 Å
O ×4 at 0.5383 0.1453 0.4750; neighbours 1 S at 1.45 Å, 1 Ga at 1.97 Å
O ×4 at 0.1643 0.3691 0.8916; neighbours 1 S at 1.47 Å, 1 Ti at 2.18 Å, 1 Na at 2.46 Å
O ×4 at 0.0798 0.0631 0.7303; neighbours 1 Si at 1.65 Å, 1 Ti at 1.83 Å, 2 Na at 2.64–2.78 Å
O ×4 at 0.9697 0.3250 0.5299; neighbours 1 Si at 1.66 Å, 1 Ti at 1.80 Å, 1 Na at 2.91 Å
O ×4 at 0.2235 0.3268 0.2115; neighbours 1 S at 1.48 Å, 1 Ga at 2.27 Å, 3 Na at 2.40–2.52 Å
O ×4 at 0.4183 0.3553 0.5617; neighbours 1 Si at 1.60 Å, 1 Ga at 1.93 Å, 2 Na at 2.31–2.37 Å
O ×4 at 0.3418 0.0806 0.4273; neighbours 1 Si at 1.60 Å, 1 Ga at 1.93 Å, 2 Na at 2.27–2.35 Å
O ×4 at 0.2597 0.1884 0.7737; neighbours 1 Si at 1.65 Å, 1 Ti at 2.03 Å, 3 Na at 2.32–2.50 Å
O ×4 at 0.0793 0.1442 0.4296; neighbours 1 Si at 1.64 Å, 1 Ti at 1.85 Å, 2 Na at 2.38–2.57 Å
O ×4 at 0.1592 0.4298 0.5672; neighbours 1 S at 1.47 Å, 1 Ti at 2.17 Å, 2 Na at 2.45–2.48 Å
Volume 237.7 Å³ per formula unit, formation energy -1171 kcal/mol

---

NaGeSbO5
Space group C2/c (No. 15), 32 atoms in the conventional cell
Cell: a = 6.688 Å, b = 8.856 Å, c = 7.194 Å, β = 114.62 °
Na ×4 at 0.5000 0.1668 0.7500; neighbours 7 O at 2.26–2.69 Å
Ge ×4 at 0.5000 0.1862 0.2500; neighbours 4 O at 1.74 Å
Sb ×4 at 0.0000 0.0000 0.5000; neighbours 6 O at 1.93–1.98 Å
O ×4 at 0.5000 0.4215 0.7500; neighbours 2 Sb at 1.93 Å, 1 Na at 2.26 Å
O ×8 at 0.3898 0.2985 0.3838; neighbours 1 Ge at 1.75 Å, 1 Sb at 1.98 Å, 2 Na at 2.39–2.69 Å
O ×8 at 0.3075 0.9361 0.5775; neighbours 1 Ge at 1.74 Å, 1 Sb at 1.98 Å, 1 Na at 2.46 Å
Volume 96.9 Å³ per formula unit, formation energy -358 kcal/mol

---

BaTeS3
Space group Pnma (No. 62), 20 atoms in the conventional cell
Cell: a = 7.434 Å, b = 6.872 Å, c = 10.867 Å
Ba ×4 at 0.7544 0.2500 0.9132; neighbours 9 S at 3.25–3.57 Å
Te ×4 at 0.0217 0.2500 0.2559; neighbours 3 S at 2.36 Å
S ×8 at 0.1221 0.0143 0.8417; neighbours 1 Te at 2.36 Å, 3 Ba at 3.27–3.36 Å
S ×4 at 0.6316 0.7500 0.9460; neighbours 1 Te at 2.36 Å, 3 Ba at 3.25–3.57 Å
Volume 138.8 Å³ per formula unit, formation energy -125 kcal/mol

---

PdAsSe
Space group P2_13 (No. 198), 12 atoms in the conventional cell
Cell: a = 6.072 Å
As ×4 at 0.6167 0.3833 0.8833; neighbours 1 Se at 2.43 Å, 3 Pd at 2.50 Å
Pd ×4 at 0.4937 0.0063 0.9937; neighbours 3 As at 2.50 Å, 3 Se at 2.57 Å
Se ×4 at 0.6146 0.1146 0.3854; neighbours 1 As at 2.43 Å, 3 Pd at 2.57 Å
Volume 56.0 Å³ per formula unit, formation energy -27 kcal/mol

---

UIrSn
Space group P-62m (No. 189), 9 atoms in the conventional cell
Cell: a = 7.334 Å, c = 4.017 Å
U ×3 at 0.4133 0.4133 0.0000; neighbours 5 Ir at 2.99–3.03 Å, 6 Sn at 3.16–3.32 Å, 6 U at 3.83–4.02 Å
Sn ×3 at 0.7463 0.7463 0.5000; neighbours 4 Ir at 2.74–2.78 Å, 6 U at 3.16–3.32 Å, 2 Sn at 3.22 Å
Ir ×2 at 0.6667 0.3333 0.5000; neighbours 3 Sn at 2.78 Å, 6 U at 2.99 Å
Ir ×1 at 0.0000 0.0000 0.0000; neighbours 6 Sn at 2.74 Å, 3 U at 3.03 Å
Volume 62.4 Å³ per formula unit, formation energy -46 kcal/mol

---

CaCr4O8
Space group C2/m (No. 12), 26 atoms in the conventional cell
Cell: a = 10.007 Å, b = 5.752 Å, c = 6.445 Å, β = 121.13 °
Ca ×2 at 0.0000 0.5000 0.5000; neighbours 6 O at 2.38 Å
Cr ×4 at 0.7500 0.2500 0.0000; neighbours 6 O at 1.90–1.94 Å
Cr ×2 at 0.5000 0.0000 0.0000; neighbours 6 O at 1.95 Å
Cr ×2 at 0.0000 0.0000 0.0000; neighbours 6 O at 1.98 Å
O ×8 at 0.9743 0.7467 0.1848; neighbours 3 Cr at 1.92–1.98 Å, 1 Ca at 2.38 Å
O ×4 at 0.2679 0.5000 0.8129; neighbours 3 Cr at 1.94–1.99 Å, 1 Ca at 2.38 Å
O ×4 at 0.7283 0.0000 0.1729; neighbours 3 Cr at 1.90–1.96 Å
Volume 158.8 Å³ per formula unit, formation energy -695 kcal/mol

---

Nd8Re11O38
Space group P1 (No. 1), 114 atoms in the conventional cell
Cell: a = 8.835 Å, b = 8.860 Å, c = 17.701 Å, α = 89.89 °, β = 89.82 °, γ = 89.98 °
Nd: neighbours 10 O at 2.34–2.95 Å
Re: neighbours 6 O at 1.80–2.06 Å, 0 to 1 Re at 2.37–2.45 Å
O: neighbours 2 to 4 Nd at 2.34–2.95 Å, 0 to 2 Re at 1.80–2.06 Å
Volume 692.8 Å³ per formula unit, formation energy -3110 kcal/mol

---

TbHo3Fe8
Space group R3m (No. 160), 36 atoms in the conventional cell
Cell: a = 5.147 Å, c = 25.208 Å
Tb ×3 at 0.6667 0.3333 0.2083; neighbours 12 Fe at 3.02 Å, 4 Ho at 3.15 Å
Ho ×3 at 0.3333 0.6667 0.0416; neighbours 12 Fe at 3.01 Å, 4 Ho at 3.15 Å
Ho ×3 at 0.0000 0.0000 0.0001; neighbours 12 Fe at 3.01 Å, 3 Ho at 3.15 Å, 1 Tb at 3.15 Å
Ho ×3 at 0.3333 0.6667 0.1665; neighbours 12 Fe at 3.02 Å, 1 Ho at 3.15 Å, 3 Tb at 3.15 Å
Fe ×9 at 0.6669 0.8334 0.2711; neighbours 6 Fe at 2.57 Å, 4 Ho at 3.01–3.03 Å, 2 Tb at 3.02 Å
Fe ×9 at 0.3328 0.1664 0.1039; neighbours 6 Fe at 2.57 Å, 5 Ho at 3.01 Å, 1 Tb at 3.02 Å
Fe ×3 at 0.0000 0.0000 0.1874; neighbours 6 Fe at 2.58 Å, 3 Tb at 3.02 Å, 3 Ho at 3.02 Å
Fe ×3 at 0.6667 0.3333 0.0209; neighbours 6 Fe at 2.57 Å, 6 Ho at 3.02 Å
Volume 192.8 Å³ per formula unit, formation energy -21 kcal/mol